Relaxed crystal structure (computed, machine-learned potential, ±0.03 eV/atom)

CsCdN3O6
Space group R3 (No. 146), 33 atoms in the conventional cell
Cell: a = 7.644 Å, c = 9.287 Å
Cs ×3 at 0.0000 0.0000 0.4441; neighbours 12 O at 3.09–3.26 Å
Cd ×3 at 0.0000 0.0000 0.9822; neighbours 3 O at 2.41 Å
N ×9 at 0.1559 0.2795 0.8059; neighbours 2 O at 1.24–1.26 Å
O ×9 at 0.2296 0.9408 0.7019; neighbours 1 N at 1.24 Å, 2 Cs at 3.13–3.26 Å
O ×9 at 0.8998 0.5590 0.4933; neighbours 1 N at 1.26 Å, 1 Cd at 2.41 Å, 2 Cs at 3.09–3.17 Å
Volume 156.6 Å³ per formula unit, formation energy -0.714 eV/atom

---

Relaxed crystal structures (±1.2 kcal/mol per atom)

### Hf3Co
Space group Immm (No. 71), 8 atoms in the conventional cell
Cell: a = 3.271 Å, b = 4.801 Å, c = 9.648 Å
Hf ×4 at 0.0000 0.0000 0.7845; neighbours 4 Co at 2.65–3.65 Å, 11 Hf at 2.98–4.16 Å
Hf ×2 at 0.5000 0.0000 0.5000; neighbours 4 Co at 2.90 Å, 10 Hf at 3.18–3.27 Å
Co ×2 at 0.5000 0.0000 0.0000; neighbours 12 Hf at 2.65–3.65 Å, 2 Co at 3.27 Å
Volume 75.8 Å³ per formula unit, formation energy −12 kcal/mol

---

### KV6O14
Space group P-1 (No. 2), 42 atoms in the conventional cell
Cell: a = 7.106 Å, b = 8.467 Å, c = 10.331 Å, α = 104.31 °, β = 90.03 °, γ = 101.48 °
K ×2 at 0.7519 0.0051 0.6021; neighbours 7 O at 2.65–2.82 Å
V ×2 at 0.0896 0.3322 0.9028; neighbours 6 O at 1.59–2.56 Å
V ×2 at 0.5797 0.3217 0.9058; neighbours 6 O at 1.60–2.44 Å
V ×2 at 0.1733 0.7103 0.8601; neighbours 5 O at 1.59–2.15 Å
V ×2 at 0.6705 0.6819 0.8509; neighbours 5 O at 1.60–2.27 Å
V ×2 at 0.6047 0.4127 0.5766; neighbours 5 O at 1.60–1.99 Å
V ×2 at 0.1072 0.4282 0.5901; neighbours 5 O at 1.59–1.98 Å
O ×2 at 0.8524 0.3667 0.9558; neighbours 4 V at 1.83–2.56 Å
O ×2 at 0.3421 0.3946 0.9528; neighbours 4 V at 1.80–2.44 Å
O ×2 at 0.5353 0.1441 0.8006; neighbours 1 V at 1.60 Å, 1 K at 2.74 Å
O ×2 at 0.0553 0.1572 0.7963; neighbours 1 V at 1.59 Å, 1 K at 2.82 Å
O ×2 at 0.9165 0.7419 0.9262; neighbours 3 V at 1.84–2.01 Å
O ×2 at 0.4461 0.7349 0.9188; neighbours 3 V at 1.83–1.99 Å
O ×2 at 0.1105 0.4733 0.7750; neighbours 3 V at 1.85–1.98 Å
O ×2 at 0.6243 0.4668 0.7753; neighbours 3 V at 1.76–2.02 Å
O ×2 at 0.6922 0.7591 0.7238; neighbours 1 V at 1.60 Å, 1 K at 2.65 Å
O ×2 at 0.1840 0.7828 0.7312; neighbours 1 V at 1.59 Å
O ×2 at 0.5566 0.2136 0.5303; neighbours 1 V at 1.60 Å, 2 K at 2.69 Å
O ×2 at 0.0601 0.2297 0.5443; neighbours 1 V at 1.59 Å, 2 K at 2.76 Å
O ×2 at 0.8775 0.4947 0.5762; neighbours 3 V at 1.85–1.98 Å
O ×2 at 0.3686 0.4952 0.5814; neighbours 3 V at 1.84–1.97 Å
Volume 294.7 Å³ per formula unit, formation energy −1162 kcal/mol

---

### Er3Pt2Ga9
Space group Immm (No. 71), 28 atoms in the conventional cell
Cell: a = 4.151 Å, b = 9.874 Å, c = 12.097 Å
Er ×2 at 0.0000 0.0000 0.5000; neighbours 12 Ga at 3.15–3.19 Å, 4 Pt at 3.45 Å, 4 Er at 3.88–4.15 Å
Er ×4 at 0.5000 0.5000 0.3204; neighbours 14 Ga at 3.00–3.71 Å, 2 Pt at 3.08 Å, 4 Er at 3.88–4.34 Å
Ga ×2 at 0.0000 0.5000 0.5000; neighbours 4 Ga at 2.68 Å, 4 Er at 3.00 Å, 4 Pt at 3.01 Å
Ga ×8 at 0.0000 0.3750 0.8334; neighbours 4 Ga at 2.47–2.63 Å, 1 Pt at 2.52 Å, 5 Er at 3.05–3.71 Å
Ga ×8 at 0.0000 0.2802 0.6306; neighbours 2 Pt at 2.61 Å, 4 Ga at 2.62–2.68 Å, 4 Er at 3.06–3.60 Å
Pt ×4 at 0.5000 0.7215 0.5000; neighbours 8 Ga at 2.52–3.01 Å, 4 Er at 3.08–3.45 Å
Volume 247.9 Å³ per formula unit, formation energy −248 kcal/mol

---

### NdAu2Tl
Space group Fm-3m (No. 225), 16 atoms in the conventional cell
Cell: a = 7.048 Å
Nd ×4 at 0.5000 0.0000 0.0000; neighbours 8 Au at 3.05 Å, 6 Tl at 3.52 Å, 12 Nd at 4.98 Å
Tl ×4 at 0.5000 0.5000 0.0000; neighbours 8 Au at 3.05 Å, 6 Nd at 3.52 Å
Au ×8 at 0.7500 0.2500 0.2500; neighbours 4 Tl at 3.05 Å, 4 Nd at 3.05 Å
Volume 87.5 Å³ per formula unit, formation energy −53 kcal/mol

---

### MnFe2Sb2P6O24
Space group R-3 (No. 148), 105 atoms in the conventional cell
Cell: a = 8.299 Å, c = 21.666 Å
Mn ×3 at 0.0000 0.0000 0.0000; neighbours 6 O at 2.29 Å
Fe ×6 at 0.0000 0.0000 0.8543; neighbours 6 O at 1.93–2.06 Å
Sb ×6 at 0.6667 0.3333 0.6876; neighbours 6 O at 1.93 Å
P ×18 at 0.0064 0.2942 0.7493; neighbours 4 O at 1.49–1.55 Å
O ×18 at 0.1447 0.9242 0.6955; neighbours 1 P at 1.55 Å, 1 Sb at 1.94 Å
O ×18 at 0.8864 0.4712 0.9288; neighbours 1 P at 1.55 Å, 1 Sb at 1.93 Å
O ×18 at 0.7995 0.8008 0.8088; neighbours 1 P at 1.49 Å, 1 Fe at 1.93 Å
O ×18 at 0.1918 0.1639 0.9198; neighbours 1 P at 1.52 Å, 1 Fe at 2.06 Å, 1 Mn at 2.29 Å
Volume 430.8 Å³ per formula unit, formation energy −1797 kcal/mol

---

### ZnPrSn2O6
Space group P1 (No. 1), 20 atoms in the conventional cell
Cell: a = 5.466 Å, b = 6.401 Å, c = 7.696 Å, α = 94.21 °, β = 90.00 °, γ = 91.72 °
Pr ×1 at 0.0369 0.6324 0.9916; neighbours 9 O at 2.34–3.22 Å
Pr ×1 at 0.5216 0.3786 0.5034; neighbours 8 O at 2.32–2.74 Å
Zn ×1 at 0.5295 0.3690 0.0045; neighbours 4 O at 1.96–2.04 Å
Zn ×1 at 0.0052 0.7087 0.5536; neighbours 4 O at 1.91–2.07 Å
Sn ×1 at 0.9954 0.2103 0.7324; neighbours 6 O at 2.02–2.16 Å
Sn ×1 at 0.0323 0.1809 0.2288; neighbours 5 O at 1.99–2.09 Å
Sn ×1 at 0.5319 0.8154 0.2748; neighbours 6 O at 1.97–2.92 Å
Sn ×1 at 0.4868 0.8579 0.7523; neighbours 4 O at 2.03–2.71 Å
O ×1 at 0.1295 0.2126 0.4818; neighbours 2 Sn at 2.01–2.06 Å, 1 Pr at 2.36 Å
O ×1 at 0.0930 0.9134 0.7667; neighbours 2 Sn at 2.03–2.19 Å, 1 Zn at 2.07 Å, 1 Pr at 2.60 Å
O ×1 at 0.2081 0.9171 0.1684; neighbours 2 Sn at 1.99–2.09 Å, 1 Pr at 2.36 Å
O ×1 at 0.2815 0.4101 0.1938; neighbours 1 Zn at 2.00 Å, 2 Sn at 2.00–2.92 Å, 2 Pr at 2.58–2.74 Å
O ×1 at 0.3044 0.3785 0.8069; neighbours 1 Zn at 1.96 Å, 1 Sn at 2.04 Å, 2 Pr at 2.57–2.62 Å
O ×1 at 0.3568 0.7359 0.4933; neighbours 1 Zn at 1.98 Å, 2 Sn at 2.02–2.20 Å, 1 Pr at 2.49 Å
O ×1 at 0.6205 0.6798 0.0458; neighbours 2 Sn at 1.97–2.71 Å, 1 Zn at 2.04 Å, 2 Pr at 2.34–3.22 Å
O ×1 at 0.6641 0.0997 0.6457; neighbours 2 Sn at 2.02 Å, 1 Pr at 2.32 Å
O ×1 at 0.6827 0.1041 0.2875; neighbours 2 Sn at 2.00–2.02 Å, 1 Pr at 2.51 Å
O ×1 at 0.8531 0.5034 0.7114; neighbours 1 Zn at 2.02 Å, 1 Sn at 2.07 Å, 2 Pr at 2.46–2.49 Å
O ×1 at 0.7969 0.6289 0.3593; neighbours 1 Zn at 1.91 Å, 1 Sn at 2.04 Å, 2 Pr at 2.49–3.12 Å
O ×1 at 0.8699 0.2635 0.9981; neighbours 1 Zn at 2.00 Å, 2 Sn at 2.09–2.16 Å, 1 Pr at 2.51 Å
Volume 134.2 Å³ per formula unit, formation energy −512 kcal/mol

---

### Na2W2O7
Space group P2_1 (No. 4), 22 atoms in the conventional cell
Cell: a = 3.803 Å, b = 5.424 Å, c = 13.362 Å, β = 98.24 °
Na ×2 at 0.2922 0.5502 0.0728; neighbours 7 O at 2.35–2.98 Å
Na ×2 at 0.5520 0.6030 0.6007; neighbours 12 O at 2.39–3.00 Å
W ×2 at 0.8602 0.0788 0.1803; neighbours 6 O at 1.74–2.26 Å
W ×2 at 0.9225 0.6064 0.3886; neighbours 6 O at 1.77–2.16 Å
O ×2 at 0.8149 0.8033 0.1136; neighbours 1 W at 1.74 Å, 3 Na at 2.40–2.81 Å
O ×2 at 0.4473 0.6306 0.4044; neighbours 2 W at 1.85–1.98 Å, 3 Na at 2.56–2.86 Å
O ×2 at 0.7882 0.2883 0.0781; neighbours 1 W at 1.77 Å, 3 Na at 2.35–2.39 Å
O ×2 at 0.3579 0.1063 0.2058; neighbours 2 W at 1.88–1.99 Å, 2 Na at 2.56–2.98 Å
O ×2 at 0.1143 0.9149 0.7192; neighbours 2 W at 1.77–2.26 Å, 2 Na at 2.98 Å
O ×2 at 0.9935 0.3468 0.4815; neighbours 2 W at 1.87–2.16 Å, 4 Na at 2.55–2.84 Å
O ×2 at 0.9109 0.9128 0.3211; neighbours 2 W at 1.89–2.07 Å, 2 Na at 2.39 Å
Volume 136.4 Å³ per formula unit, formation energy −577 kcal/mol

---

### CsFeP2O7
Space group P2_1/c (No. 14), 44 atoms in the conventional cell
Cell: a = 7.644 Å, b = 9.924 Å, c = 8.364 Å, β = 104.87 °
Cs ×4 at 0.6944 0.2031 0.5405; neighbours 15 O at 2.95–3.98 Å
Fe ×4 at 0.2604 0.1008 0.7410; neighbours 6 O at 1.97–2.02 Å
P ×4 at 0.9253 0.8732 0.6822; neighbours 4 O at 1.50–1.61 Å
P ×4 at 0.3670 0.0915 0.1659; neighbours 4 O at 1.50–1.61 Å
O ×4 at 0.9347 0.7258 0.7333; neighbours 1 P at 1.52 Å, 1 Fe at 1.99 Å, 1 Cs at 2.99 Å
O ×4 at 0.1143 0.9319 0.7259; neighbours 1 P at 1.51 Å, 1 Fe at 2.00 Å, 2 Cs at 3.11–3.25 Å
O ×4 at 0.8181 0.8987 0.5072; neighbours 1 P at 1.50 Å, 1 Fe at 2.01 Å, 3 Cs at 3.20–3.98 Å
O ×4 at 0.1788 0.0466 0.2018; neighbours 2 P at 1.61 Å, 1 Cs at 3.26 Å
O ×4 at 0.5096 0.5027 0.7664; neighbours 1 P at 1.52 Å, 1 Fe at 2.02 Å, 4 Cs at 3.12–3.97 Å
O ×4 at 0.4059 0.2659 0.7313; neighbours 1 P at 1.52 Å, 1 Fe at 1.99 Å, 2 Cs at 2.95–3.10 Å
O ×4 at 0.3422 0.4199 0.4831; neighbours 1 P at 1.50 Å, 1 Fe at 1.97 Å, 2 Cs at 3.38–3.75 Å
Volume 153.3 Å³ per formula unit, formation energy −618 kcal/mol